# Crystal structures (computed, machine-learned potential, ±3 kJ/mol per atom)

### Co2Sn3Se3
Space group R-3 (No. 148), 96 atoms in the conventional cell
Cell: a = 12.285 Å, c = 14.996 Å
Co ×18; neighbours 3 Se at 2.37–2.40 Å, 3 Sn at 2.48–2.51 Å
Co ×6; neighbours 3 Se at 2.38 Å, 3 Sn at 2.49 Å
Sn ×18; neighbours 2 Co at 2.49 Å, 6 Se at 2.68–3.58 Å
Sn ×18; neighbours 2 Co at 2.48–2.51 Å, 6 Se at 2.68–3.61 Å
Se ×18; neighbours 2 Co at 2.37–2.40 Å, 6 Sn at 2.68–3.58 Å
Se ×18; neighbours 2 Co at 2.38–2.40 Å, 6 Sn at 2.68–3.61 Å
Volume 163.3 Å³ per formula unit, formation energy -350 kJ/mol

### CoTa8Se8
Space group Pnma (No. 62), 68 atoms in the conventional cell
Cell: a = 22.389 Å, b = 3.434 Å, c = 16.859 Å
Ta ×4; neighbours 2 Co at 2.48 Å, 3 Se at 2.59–2.66 Å
Ta ×4; neighbours 2 Co at 2.52 Å, 3 Se at 2.57–2.64 Å
Ta ×4; neighbours 2 Co at 2.46 Å, 3 Se at 2.60–2.67 Å
Ta ×4; neighbours 4 Se at 2.61–2.70 Å, 1 Co at 2.84 Å
Ta ×4; neighbours 5 Se at 2.57–3.03 Å
Ta ×4; neighbours 4 Se at 2.61–2.75 Å, 1 Co at 2.89 Å
Ta ×4; neighbours 5 Se at 2.58–2.60 Å
Ta ×4; neighbours 6 Se at 2.58–2.76 Å
Co ×4; neighbours 8 Ta at 2.46–2.89 Å, 2 Co at 3.43 Å
Se ×4; neighbours 5 Ta at 2.61–2.70 Å
Se ×4; neighbours 3 Ta at 2.58 Å
Se ×4; neighbours 3 Ta at 2.57 Å
Se ×4; neighbours 5 Ta at 2.60–2.72 Å
Se ×4; neighbours 4 Ta at 2.58–2.75 Å
Se ×4; neighbours 4 Ta at 2.60–2.76 Å
Se ×4; neighbours 4 Ta at 2.58–3.03 Å
Se ×4; neighbours 5 Ta at 2.64–2.67 Å
Volume 324.0 Å³ per formula unit, formation energy -1289 kJ/mol

### Co2Ta11Se8
Space group Pnnm (No. 58), 42 atoms in the conventional cell
Cell: a = 12.010 Å, b = 19.409 Å, c = 3.392 Å
Ta ×4; neighbours 2 Co at 2.49 Å, 3 Se at 2.53–2.71 Å
Ta ×4; neighbours 4 Se at 2.61–2.66 Å, 1 Co at 2.86 Å
Ta ×4; neighbours 2 Co at 2.55 Å, 3 Se at 2.65–2.68 Å
Ta ×4; neighbours 4 Se at 2.59–2.76 Å, 1 Co at 2.83 Å
Ta ×4; neighbours 2 Co at 2.48 Å, 3 Se at 2.61–2.69 Å
Ta ×2; neighbours 2 Se at 2.71 Å, 2 Co at 2.74 Å
Co ×4; neighbours 9 Ta at 2.48–2.86 Å, 2 Co at 3.39 Å
Se ×4; neighbours 5 Ta at 2.68–2.71 Å
Se ×4; neighbours 4 Ta at 2.61–2.65 Å
Se ×4; neighbours 3 Ta at 2.53–2.59 Å
Se ×4; neighbours 6 Ta at 2.65–2.76 Å
Volume 395.3 Å³ per formula unit, formation energy -1361 kJ/mol